Crystal structures (calculated, ±0.05 eV per atom)

Ba3HfNb4O15
Space group P4bm (No. 100), 46 atoms in the conventional cell
Cell: a = 12.585 Å, c = 4.047 Å
Ba ×2; neighbours 12 O at 2.73–2.86 Å
Ba ×4; neighbours 15 O at 2.78–3.50 Å
Hf ×2; neighbours 6 O at 2.02–2.07 Å
Nb ×8; neighbours 6 O at 1.85–2.20 Å
O ×8; neighbours 1 Nb at 1.89 Å, 1 Hf at 2.07 Å, 2 Ba at 2.78–2.88 Å
O ×8; neighbours 2 Nb at 2.00–2.06 Å, 4 Ba at 2.73–3.45 Å
O ×8; neighbours 2 Nb at 1.85–2.20 Å, 3 Ba at 2.79–3.50 Å
O ×2; neighbours 2 Hf at 2.02 Å, 2 Ba at 2.99 Å
O ×4; neighbours 2 Nb at 2.00 Å, 2 Ba at 2.82–2.90 Å
Volume 320.5 Å³ per formula unit, formation energy -74.15 eV per formula unit
Same arrangement of atoms: Ba3ZrNb4O15, Ba3TiNb4O15, Ba3ZrTa4O15

LiFe3P6O20
Space group C2 (No. 5), 120 atoms in the conventional cell
Cell: a = 10.041 Å, b = 13.271 Å, c = 12.048 Å, β = 90.71 °
Li ×4; neighbours 3 O at 1.96–1.98 Å
Fe ×4; neighbours 5 O at 1.83–2.21 Å
Fe ×2; neighbours 6 O at 1.93–2.02 Å
Fe ×2; neighbours 6 O at 1.94–1.99 Å
Fe ×2; neighbours 6 O at 1.95–2.12 Å
Fe ×2; neighbours 6 O at 1.92–2.17 Å
P ×4; neighbours 4 O at 1.49–1.60 Å
P ×4; neighbours 4 O at 1.48–1.59 Å
P ×4; neighbours 4 O at 1.49–1.62 Å
P ×4; neighbours 4 O at 1.48–1.59 Å
P ×4; neighbours 4 O at 1.50–1.60 Å
P ×4; neighbours 4 O at 1.47–1.59 Å
O ×4; neighbours 1 P at 1.48 Å, 1 Fe at 1.99 Å
O ×4; neighbours 1 P at 1.47 Å, 1 Fe at 1.94 Å
O ×4; neighbours 1 P at 1.52 Å, 1 Li at 1.96 Å, 1 Fe at 2.17 Å
O ×4; neighbours 1 P at 1.55 Å, 2 Fe at 2.12–2.21 Å
O ×4; neighbours 1 P at 1.50 Å, 1 Fe at 1.92 Å
O ×4; neighbours 2 P at 1.59 Å
O ×4; neighbours 1 P at 1.49 Å, 1 Fe at 1.93 Å
O ×4; neighbours 1 P at 1.54 Å, 1 Li at 1.98 Å, 1 Fe at 2.02 Å
O ×4; neighbours 2 P at 1.58 Å
O ×4; neighbours 1 P at 1.52 Å, 1 Fe at 1.87 Å
O ×4; neighbours 1 P at 1.55 Å, 1 Fe at 1.95 Å, 1 Li at 1.98 Å
O ×4; neighbours 2 P at 1.59 Å
O ×4; neighbours 1 P at 1.49 Å, 1 Fe at 1.94 Å
O ×4; neighbours 1 P at 1.49 Å, 1 Fe at 1.98 Å
O ×4; neighbours 1 P at 1.49 Å, 1 Fe at 1.98 Å
O ×4; neighbours 1 P at 1.50 Å, 1 Fe at 1.95 Å
O ×4; neighbours 1 P at 1.48 Å, 1 Fe at 2.02 Å
O ×4; neighbours 1 P at 1.50 Å, 1 Fe at 1.95 Å
O ×4; neighbours 1 P at 1.53 Å, 1 Fe at 1.83 Å
O ×4; neighbours 2 P at 1.56–1.62 Å
Volume 401.4 Å³ per formula unit, formation energy -69.00 eV per formula unit

MgZn2Mn4O8
Space group Cm (No. 8), 30 atoms in the conventional cell
Cell: a = 10.164 Å, b = 6.001 Å, c = 6.393 Å, β = 124.37 °
Mg ×2; neighbours 6 O at 2.04–2.12 Å
Mn ×2; neighbours 4 O at 1.94–2.12 Å
Mn ×2; neighbours 6 O at 2.15–2.29 Å
Mn ×4; neighbours 6 O at 1.91–2.29 Å
Zn ×2; neighbours 4 O at 1.89–2.09 Å
Zn ×2; neighbours 6 O at 1.99–2.18 Å
O ×4; neighbours 3 Mn at 1.94–2.29 Å, 1 Mg at 2.12 Å, 1 Zn at 2.15 Å
O ×2; neighbours 3 Mn at 1.91–1.94 Å, 1 Zn at 1.99 Å
O ×2; neighbours 1 Mg at 2.06 Å, 4 Mn at 2.06–2.22 Å
O ×2; neighbours 1 Zn at 2.00 Å, 1 Mg at 2.04 Å, 3 Mn at 2.15–2.29 Å
O ×2; neighbours 2 Zn at 1.89–2.00 Å, 2 Mn at 1.93 Å
O ×4; neighbours 2 Mn at 1.96–2.27 Å, 2 Zn at 2.09–2.18 Å, 1 Mg at 2.11 Å
Volume 160.9 Å³ per formula unit, formation energy -30.32 eV per formula unit

Ca5Au3
Space group I4/mcm (No. 140), 32 atoms in the conventional cell
Cell: a = 7.792 Å, c = 14.459 Å
Ca ×16; neighbours 5 Au at 3.06–3.27 Å, 11 Ca at 3.53–4.18 Å
Ca ×4; neighbours 6 Au at 3.06–3.61 Å, 8 Ca at 3.57 Å
Au ×8; neighbours 1 Au at 2.84 Å, 8 Ca at 3.06–3.14 Å
Au ×4; neighbours 10 Ca at 3.27–3.61 Å
Volume 219.5 Å³ per formula unit, formation energy -4.63 eV per formula unit
Same arrangement of atoms: Ta5Ge3, Ca5Hg3, Ta5Ga3, Ca5Sn3

Mg2TiTa2O8
Space group C2/c (No. 15), 52 atoms in the conventional cell
Cell: a = 19.041 Å, b = 5.948 Å, c = 5.150 Å, β = 90.48 °
Mg ×8; neighbours 6 O at 1.97–2.42 Å
Ta ×8; neighbours 6 O at 1.83–2.31 Å
Ti ×4; neighbours 6 O at 2.13–2.18 Å
O ×8; neighbours 2 Ta at 1.95–2.03 Å, 1 Ti at 2.18 Å
O ×8; neighbours 1 Ta at 1.83 Å, 2 Ti at 2.13 Å
O ×8; neighbours 3 Mg at 2.02–2.42 Å, 2 Ta at 2.04–2.31 Å
O ×8; neighbours 1 Ta at 1.95 Å, 3 Mg at 1.97–2.09 Å
Volume 145.8 Å³ per formula unit, formation energy -39.29 eV per formula unit

AgSbTe2
Space group R-3m (No. 166), 12 atoms in the conventional cell
Cell: a = 4.283 Å, c = 20.528 Å
Ag ×3; neighbours 6 Te at 2.96 Å
Sb ×3; neighbours 6 Te at 3.06 Å
Te ×6; neighbours 3 Ag at 2.96 Å, 3 Sb at 3.06 Å
Volume 108.7 Å³ per formula unit, formation energy -0.40 eV per formula unit
Same arrangement of atoms: SmEuSe2, NaSmSe2, Zr2CN, MgTiN2

CdMn2N2
Space group I4/mmm (No. 139), 10 atoms in the conventional cell
Cell: a = 2.832 Å, c = 15.543 Å
Mn ×4; neighbours 5 N at 2.00–2.32 Å
Cd ×2; neighbours 4 Cd at 2.83 Å
N ×4; neighbours 5 Mn at 2.00–2.32 Å
Volume 62.3 Å³ per formula unit, formation energy -0.73 eV per formula unit

BaTa2O6
Space group P1 (No. 1), 54 atoms in the conventional cell
Cell: a = 8.520 Å, b = 9.045 Å, c = 13.761 Å, α = 89.07 °, β = 83.77 °, γ = 65.19 °
Ba ×1; neighbours 6 O at 2.61–3.05 Å
Ba ×1; neighbours 7 O at 2.59–2.94 Å
Ba ×1; neighbours 8 O at 2.55–3.61 Å
Ba ×1; neighbours 6 O at 2.54–2.98 Å
Ba ×1; neighbours 8 O at 2.65–3.17 Å
Ba ×1; neighbours 9 O at 2.61–3.17 Å
Ta ×1; neighbours 5 O at 1.83–2.12 Å
Ta ×1; neighbours 5 O at 1.79–2.47 Å
Ta ×1; neighbours 5 O at 1.81–2.08 Å
Ta ×1; neighbours 4 O at 1.78–1.94 Å
Ta ×1; neighbours 6 O at 1.82–2.15 Å
Ta ×1; neighbours 5 O at 1.77–2.20 Å
Ta ×1; neighbours 6 O at 1.81–2.29 Å
Ta ×1; neighbours 6 O at 1.81–2.34 Å
Ta ×1; neighbours 6 O at 1.81–2.19 Å
Ta ×1; neighbours 6 O at 1.81–2.22 Å
Ta ×1; neighbours 5 O at 1.78–2.10 Å
Ta ×1; neighbours 6 O at 1.80–2.23 Å
O ×1; neighbours 2 Ta at 1.88–2.19 Å, 2 Ba at 2.70–3.14 Å
O ×1; neighbours 1 Ta at 1.81 Å, 2 Ba at 2.74 Å
O ×1; neighbours 1 Ta at 1.80 Å, 2 Ba at 2.59–2.61 Å
O ×1; neighbours 2 Ta at 1.89–1.92 Å
O ×1; neighbours 2 Ta at 1.91–1.96 Å
O ×1; neighbours 1 Ta at 1.82 Å, 2 Ba at 2.62–2.73 Å
O ×1; neighbours 1 Ta at 1.81 Å, 2 Ba at 2.66–2.73 Å
O ×1; neighbours 1 Ta at 1.77 Å, 1 Ba at 2.61 Å
O ×1; neighbours 1 Ta at 1.81 Å, 2 Ba at 2.54–2.69 Å
O ×1; neighbours 2 Ta at 1.91–1.99 Å
O ×1; neighbours 2 Ta at 1.87–2.12 Å, 1 Ba at 3.17 Å
O ×1; neighbours 2 Ta at 1.92–1.94 Å
O ×1; neighbours 1 Ta at 1.78 Å, 2 Ba at 2.68–2.96 Å
O ×1; neighbours 1 Ta at 1.81 Å, 2 Ba at 2.61–2.76 Å
O ×1; neighbours 2 Ta at 1.85–2.23 Å, 1 Ba at 2.84 Å
O ×1; neighbours 1 Ta at 1.83 Å, 2 Ba at 2.67–2.73 Å
O ×1; neighbours 1 Ta at 1.79 Å, 2 Ba at 2.63–2.94 Å
O ×1; neighbours 3 Ta at 2.03–2.20 Å
O ×1; neighbours 3 Ta at 1.97–2.14 Å
O ×1; neighbours 3 Ta at 1.99–2.20 Å, 1 Ba at 3.10 Å
O ×1; neighbours 2 Ta at 1.89–1.98 Å, 1 Ba at 2.77 Å
O ×1; neighbours 3 Ta at 1.94–2.47 Å, 1 Ba at 3.60 Å
O ×1; neighbours 2 Ta at 1.91–2.08 Å, 2 Ba at 2.90–3.03 Å
O ×1; neighbours 1 Ta at 1.81 Å, 2 Ba at 2.84–2.88 Å
O ×1; neighbours 1 Ta at 1.81 Å, 2 Ba at 2.74 Å
O ×1; neighbours 3 Ta at 1.94–2.22 Å
O ×1; neighbours 2 Ta at 1.87–2.27 Å, 2 Ba at 2.65–2.79 Å
O ×1; neighbours 2 Ta at 1.88–2.15 Å, 1 Ba at 3.00 Å
O ×1; neighbours 2 Ta at 1.86–2.15 Å, 1 Ba at 3.17 Å
O ×1; neighbours 3 Ta at 1.99–2.10 Å
O ×1; neighbours 1 Ta at 1.81 Å, 2 Ba at 2.55–2.68 Å
O ×1; neighbours 1 Ta at 1.78 Å, 2 Ba at 2.68–2.98 Å
O ×1; neighbours 1 Ta at 1.82 Å, 2 Ba at 2.54–2.64 Å
O ×1; neighbours 2 Ta at 1.93–1.97 Å, 2 Ba at 3.05–3.61 Å
O ×1; neighbours 3 Ta at 1.96–2.29 Å
O ×1; neighbours 3 Ta at 1.95–2.34 Å
Volume 159.4 Å³ per formula unit, formation energy -27.53 eV per formula unit